# Isostructural R10Mn13C18, R = Tb, Ho, Er, Tm and Lu, I-43m (No. 217) (calculated, ±0.05 eV per atom)

compound,a (Å),volume per formula unit (Å³),formation energy (eV per formula unit)
Tb10Mn13C18,10.093,514.1,−14.06
Ho10Mn13C18,10.023,503.5,−14.88
Er10Mn13C18,9.992,498.8,−15.33
Tm10Mn13C18,9.962,494.3,−15.06
Lu10Mn13C18,9.924,488.7,−14.78

* * *

# Isostructural X11Ge10, X = Ho, Er, Tm and Lu, I4/mmm (No. 139) (±0.05 eV/atom)

Ho11Ge10: a 10.746 Å; c 16.203 Å; X–Ge distance 2.77 Å; formation energy from the elements -0.953 eV/atom. Er11Ge10: a 10.710 Å; c 16.107 Å; X–Ge distance 2.75 Å; formation energy from the elements -0.948 eV/atom. Tm11Ge10: a 10.682 Å; c 16.014 Å; X–Ge distance 2.73 Å; formation energy from the elements -0.932 eV/atom. Lu11Ge10: a 10.618 Å; c 15.814 Å; X–Ge distance 2.69 Å; formation energy from the elements -0.895 eV/atom.